Crystal structure (computed, ±5 kJ/mol per atom)

PtZn3
Space group I4/mmm (No. 139), 8 atoms in the conventional cell
Cell: a = 3.746 Å, c = 7.968 Å
Zn ×4 at 0.0000 0.5000 0.2500; neighbours 8 Zn at 2.65–2.73 Å, 4 Pt at 2.73 Å
Zn ×2 at 0.5000 0.5000 0.0000; neighbours 4 Pt at 2.65 Å, 8 Zn at 2.73 Å
Pt ×2 at 0.0000 0.0000 0.0000; neighbours 12 Zn at 2.65–2.73 Å
Volume 55.9 Å³ per formula unit, formation energy -170 kJ/mol

Crystal structure (±0.05 eV per atom)

ZrReSi
Space group P-62m (No. 189), 9 atoms in the conventional cell
Cell: a = 6.940 Å, c = 3.419 Å
Zr ×3 at 0.4040 0.0000 0.5000; neighbours 5 Si at 2.72–2.80 Å, 6 Re at 2.92–2.99 Å, 6 Zr at 3.42–3.66 Å
Re ×3 at 0.7459 0.0000 0.0000; neighbours 4 Si at 2.46–2.63 Å, 6 Zr at 2.92–2.99 Å, 4 Re at 3.05–3.42 Å
Si ×2 at 0.3333 0.6667 0.0000; neighbours 3 Re at 2.63 Å, 6 Zr at 2.72 Å
Si ×1 at 0.0000 0.0000 0.5000; neighbours 6 Re at 2.46 Å, 3 Zr at 2.80 Å
Volume 47.5 Å³ per formula unit, formation energy -2.40 eV per formula unit